# Relaxed crystal structures (calculated, ±0.05 eV per atom)

### Sr8Fe8O23
Space group I4/mmm (No. 139), 78 atoms in the conventional cell
Cell: a = 10.860 Å, c = 7.643 Å
Sr ×8 at 0.0000 0.2518 0.5000
Sr ×8 at 0.0000 0.2590 0.0000
Fe ×4 at 0.0000 0.5000 0.2500
Fe ×8 at 0.2500 0.7500 0.2500
Fe ×4 at 0.0000 0.0000 0.2552
O ×4 at 0.0000 0.5000 0.5000
O ×16 at 0.1236 0.3764 0.7500
O ×8 at 0.7615 0.2385 0.5000
O ×16 at 0.8811 0.8811 0.2221
O ×2 at 0.0000 0.0000 0.5000
Volume 450.7 Å³ per formula unit, formation energy -89.83 eV per formula unit

### Ba4AuSi22
Space group Ama2 (No. 40), 108 atoms in the conventional cell
Cell: a = 10.379 Å, b = 14.583 Å, c = 14.600 Å
Ba ×4 at 0.7500 0.2500 0.7500
Ba ×4 at 0.2500 0.8771 0.1336
Ba ×4 at 0.5000 0.0000 0.4886
Ba ×4 at 0.2500 0.6332 0.3773
Si ×8 at 0.5642 0.9334 0.2485
Si ×8 at 0.9345 0.0641 0.7506
Si ×8 at 0.9359 0.2488 0.5656
Si ×8 at 0.5654 0.7475 0.4352
Si ×8 at 0.4451 0.8084 0.3100
Si ×8 at 0.6293 0.4026 0.5955
Si ×4 at 0.7500 0.9610 0.3413
Si ×8 at 0.0555 0.1895 0.6913
Si ×8 at 0.8693 0.0945 0.9042
Si ×4 at 0.7500 0.0370 0.6566
Si ×4 at 0.7500 0.1557 0.5385
Si ×4 at 0.7500 0.8420 0.4621
Si ×4 at 0.5000 0.0000 0.0006
Si ×4 at 0.7500 0.8747 0.6247
Au ×4 at 0.7500 0.1244 0.3750
Volume 552.5 Å³ per formula unit, formation energy -5.38 eV per formula unit

### TeI7
Space group Fmmm (No. 69), 32 atoms in the conventional cell
Cell: a = 6.055 Å, b = 14.285 Å, c = 18.968 Å
Te ×4 at 0.5000 0.0000 0.0000
I ×16 at 0.5000 0.1423 0.8893
I ×4 at 0.0000 0.0000 0.0000
I ×8 at 0.0000 0.2500 0.7500
Volume 410.2 Å³ per formula unit, formation energy 1.20 eV per formula unit

* * *

# Relaxed crystal structures (±1.2 kcal/mol per atom)

### Li2PdSn
Space group F-43m (No. 216), 16 atoms in the conventional cell
Cell: a = 6.273 Å
Li ×4; neighbours 4 Li at 2.72 Å, 4 Pd at 2.72 Å, 6 Sn at 3.14 Å
Li ×4; neighbours 4 Sn at 2.72 Å, 4 Li at 2.72 Å, 6 Pd at 3.14 Å
Sn ×4; neighbours 4 Pd at 2.72 Å, 10 Li at 2.72–3.14 Å
Pd ×4; neighbours 10 Li at 2.72–3.14 Å, 4 Sn at 2.72 Å
Volume 61.7 Å³ per formula unit, formation energy -55 kcal/mol
Same arrangement of atoms: Li2AgPb, MnNi2Sb, Na2HgTl, Fe2NiSi

### Ba3TiN3
Space group P6_3/m (No. 176), 14 atoms in the conventional cell
Cell: a = 10.008 Å, c = 4.492 Å
Ba ×6; neighbours 4 N at 2.63–2.92 Å
Ti ×2; neighbours 3 N at 1.88 Å
N ×6; neighbours 1 Ti at 1.88 Å, 4 Ba at 2.63–2.92 Å
Volume 194.8 Å³ per formula unit, formation energy -135 kcal/mol

### Tl2Ba2Ca2Mn3O10
Space group Cm (No. 8), 38 atoms in the conventional cell
Cell: a = 37.214 Å, b = 3.852 Å, c = 3.879 Å, β = 93.49 °
Ba ×2; neighbours 9 O at 2.58–2.89 Å
Ba ×2; neighbours 8 O at 2.71–3.08 Å
Ca ×2; neighbours 8 O at 2.35–2.60 Å
Ca ×2; neighbours 8 O at 2.41–2.53 Å
Mn ×2; neighbours 5 O at 1.92–1.97 Å
Mn ×2; neighbours 5 O at 1.94–2.17 Å
Mn ×2; neighbours 4 O at 1.93 Å
Tl ×2; neighbours 4 O at 2.06–2.24 Å
Tl ×2; neighbours 3 O at 2.37–2.50 Å
O ×2; neighbours 2 Mn at 1.95 Å, 2 Ca at 2.36 Å, 2 Ba at 3.05–3.08 Å
O ×2; neighbours 1 Mn at 1.92 Å, 4 Ba at 2.71–2.76 Å
O ×2; neighbours 2 Mn at 1.96 Å, 2 Ca at 2.35 Å, 2 Ba at 3.05 Å
O ×2; neighbours 3 Tl at 2.06–2.37 Å
O ×2; neighbours 2 Mn at 1.94 Å, 4 Ca at 2.52–2.59 Å
O ×2; neighbours 2 Mn at 1.95 Å, 2 Ca at 2.42 Å, 2 Ba at 2.87 Å
O ×2; neighbours 1 Mn at 2.17 Å, 1 Tl at 2.24 Å, 4 Ba at 2.72–2.78 Å
O ×2; neighbours 2 Mn at 1.94 Å, 2 Ca at 2.41 Å, 2 Ba at 2.89 Å
O ×2; neighbours 3 Tl at 2.23–2.50 Å, 1 Ba at 2.58 Å
O ×2; neighbours 2 Mn at 1.93 Å, 4 Ca at 2.53–2.60 Å
Volume 277.5 Å³ per formula unit, formation energy -964 kcal/mol

### Na2AgInBr6
Space group Fm-3m (No. 225), 40 atoms in the conventional cell
Cell: a = 10.778 Å
Na ×8
In ×4; neighbours 6 Br at 2.64 Å
Ag ×4; neighbours 6 Br at 2.75 Å
Br ×24; neighbours 1 In at 2.64 Å, 1 Ag at 2.75 Å
Volume 313.0 Å³ per formula unit, formation energy -243 kcal/mol
Same arrangement of atoms: Na2AgIrF6, Na2LiBiF6, Na2TlNiF6, KNa2SbF6